## Crystal structures (calculated, machine-learned potential, ±3 kJ/mol per atom)

### ZnWP2O7
Space group P-1 (No. 2), 22 atoms in the conventional cell
Cell: a = 6.453 Å, b = 6.568 Å, c = 6.902 Å, α = 83.91 °, β = 63.55 °, γ = 83.32 °
Zn ×2 at 0.8058 0.0669 0.6135; neighbours 1 O at 1.98 Å, 1 Zn at 2.41 Å
P ×2 at 0.7291 0.8780 0.2558; neighbours 4 O at 1.49–1.60 Å
P ×2 at 0.3478 0.3965 0.3403; neighbours 4 O at 1.50–1.63 Å
W ×2 at 0.9108 0.3895 0.1701; neighbours 6 O at 2.04–2.13 Å, 1 W at 2.49 Å
O ×2 at 0.3609 0.1940 0.4931; neighbours 2 P at 1.60–1.63 Å
O ×2 at 0.8415 0.0742 0.2259; neighbours 1 P at 1.50 Å, 1 W at 2.13 Å
O ×2 at 0.7465 0.4280 0.5066; neighbours 1 P at 1.53 Å, 1 W at 2.11 Å
O ×2 at 0.4083 0.5814 0.8289; neighbours 1 P at 1.50 Å, 1 W at 2.04 Å
O ×2 at 0.4688 0.1132 0.8016; neighbours 1 P at 1.49 Å, 1 Zn at 1.98 Å
O ×2 at 0.0724 0.2927 0.8521; neighbours 1 P at 1.56 Å, 2 W at 2.09 Å
O ×2 at 0.8019 0.6530 0.7604; neighbours 1 P at 1.50 Å, 1 W at 2.10 Å
Volume 129.8 Å³ per formula unit, formation energy -2107 kJ/mol

### Zr2WP2O12
Space group Pbcn (No. 60), 68 atoms in the conventional cell
Cell: a = 12.295 Å, b = 9.190 Å, c = 9.364 Å
Zr ×8 at 0.6312 0.2254 0.4512; neighbours 6 O at 2.02–2.17 Å
P ×8 at 0.6436 0.8833 0.6052; neighbours 4 O at 1.52 Å
W ×4 at 0.0000 0.0390 0.2500; neighbours 4 O at 1.77 Å
O ×8 at 0.1782 0.6417 0.2396; neighbours 1 P at 1.53 Å, 1 Zr at 2.03 Å
O ×8 at 0.0943 0.9265 0.1595; neighbours 1 W at 1.77 Å, 1 Zr at 2.17 Å
O ×8 at 0.7183 0.2008 0.0046; neighbours 1 P at 1.53 Å, 1 Zr at 2.03 Å
O ×8 at 0.4292 0.3497 0.8732; neighbours 1 W at 1.77 Å, 1 Zr at 2.14 Å
O ×8 at 0.3478 0.0453 0.9286; neighbours 1 P at 1.53 Å, 1 Zr at 2.02 Å
O ×8 at 0.5273 0.1690 0.0848; neighbours 1 P at 1.52 Å, 1 Zr at 2.05 Å
Volume 264.5 Å³ per formula unit, formation energy -4807 kJ/mol

### YP3O9
Space group R-3 (No. 148), 312 atoms in the conventional cell
Cell: a = 21.094 Å, c = 12.200 Å
Y ×3 at 0.3333 0.6667 0.1667; neighbours 6 O at 2.22 Å
Y ×18 at 0.0313 0.2570 0.2363; neighbours 6 O at 2.17–2.27 Å
Y ×3 at 0.6667 0.3333 0.3333; neighbours 6 O at 2.26 Å
P ×18 at 0.0292 0.7549 0.0420; neighbours 4 O at 1.48–1.58 Å
P ×18 at 0.8774 0.7083 0.4982; neighbours 4 O at 1.48–1.59 Å
P ×18 at 0.8332 0.4177 0.6861; neighbours 4 O at 1.48–1.58 Å
P ×18 at 0.8212 0.3609 0.1605; neighbours 4 O at 1.48–1.58 Å
O ×18 at 0.8181 0.4737 0.6214; neighbours 2 P at 1.58 Å
O ×18 at 0.8779 0.4696 0.7849; neighbours 2 P at 1.58 Å
O ×18 at 0.9991 0.2052 0.8784; neighbours 2 P at 1.58 Å
O ×18 at 0.0102 0.3540 0.5926; neighbours 1 P at 1.48 Å, 1 Y at 2.17 Å
O ×18 at 0.8901 0.1999 0.5107; neighbours 1 P at 1.48 Å, 1 Y at 2.25 Å
O ×18 at 0.0821 0.2949 0.4047; neighbours 1 P at 1.48 Å, 1 Y at 2.27 Å
O ×18 at 0.8644 0.4407 0.1401; neighbours 1 P at 1.48 Å, 1 Y at 2.23 Å
O ×18 at 0.1203 0.6034 0.3771; neighbours 1 P at 1.48 Å, 1 Y at 2.24 Å
O ×18 at 0.7379 0.4292 0.9379; neighbours 1 P at 1.48 Å, 1 Y at 2.22 Å
O ×18 at 0.2475 0.6683 0.7751; neighbours 1 P at 1.48 Å, 1 Y at 2.26 Å
O ×18 at 0.0843 0.6437 0.5941; neighbours 1 P at 1.48 Å, 1 Y at 2.23 Å
O ×18 at 0.8774 0.6577 0.4012; neighbours 2 P at 1.58 Å
Volume 195.9 Å³ per formula unit, formation energy -3586 kJ/mol
Same arrangement of atoms: LuP3O9

### Y2P4O13
Space group C222_1 (No. 20), 76 atoms in the conventional cell
Cell: a = 6.999 Å, b = 17.263 Å, c = 8.546 Å
Y ×8 at 0.2504 0.8534 0.3535; neighbours 7 O at 2.20–2.49 Å
P ×8 at 0.7596 0.8409 0.5010; neighbours 4 O at 1.49–1.61 Å
P ×8 at 0.7137 0.9359 0.7735; neighbours 4 O at 1.48–1.58 Å
O ×8 at 0.7561 0.7727 0.6079; neighbours 1 P at 1.49 Å, 1 Y at 2.20 Å
O ×8 at 0.5789 0.8517 0.4027; neighbours 1 P at 1.53 Å, 2 Y at 2.34–2.49 Å
O ×8 at 0.9216 0.8425 0.3826; neighbours 1 P at 1.52 Å, 2 Y at 2.32–2.36 Å
O ×4 at 0.5000 0.9101 0.7500; neighbours 2 P at 1.57 Å
O ×8 at 0.2046 0.9168 0.8944; neighbours 2 P at 1.58–1.61 Å
O ×8 at 0.7682 0.5205 0.7015; neighbours 1 P at 1.48 Å, 1 Y at 2.23 Å
O ×8 at 0.2077 0.8839 0.6042; neighbours 1 P at 1.48 Å, 1 Y at 2.23 Å
Volume 258.1 Å³ per formula unit, formation energy -5577 kJ/mol

### YPO4
Space group P6_222 (No. 180), 18 atoms in the conventional cell
Cell: a = 6.841 Å, c = 6.225 Å
Y ×3 at 0.5000 0.5000 0.8333; neighbours 8 O at 2.29–2.48 Å
P ×3 at 0.5000 0.5000 0.3333; neighbours 4 O at 1.53 Å
O ×12 at 0.4436 0.3031 0.4852; neighbours 1 P at 1.53 Å, 2 Y at 2.29–2.48 Å
Volume 84.1 Å³ per formula unit, formation energy -1961 kJ/mol

### YPO6
Space group C2/c (No. 15), 32 atoms in the conventional cell
Cell: a = 5.788 Å, b = 17.228 Å, c = 5.568 Å, β = 114.02 °
Y ×4 at 0.0000 0.3114 0.2500; neighbours 6 O at 2.22–2.36 Å
P ×4 at 0.5000 0.3303 0.2500; neighbours 4 O at 1.52–1.56 Å
O ×8 at 0.5667 0.2776 0.0595; neighbours 1 P at 1.56 Å, 2 Y at 2.22–2.36 Å
O ×8 at 0.8904 0.0536 0.1744; neighbours 1 O at 1.20 Å
O ×8 at 0.7428 0.3758 0.3897; neighbours 1 P at 1.52 Å, 1 Y at 2.23 Å
Volume 126.8 Å³ per formula unit, formation energy -1845 kJ/mol